# Ce2S3 polymorphs (computed, from a machine-learned potential, ±3 kJ/mol)

A) I-42d, 117.9 Å³ per formula unit, relative energy 9.9 kJ/mol
   Ce: 8 S at 2.83–3.21 Å
   Ce: 8 S at 2.85–3.05 Å
   Ce: 8 S at 2.87–3.10 Å
   S: 6 Ce at 2.87–3.21 Å
   S: 5 Ce at 2.83–3.04 Å
   S: 5 Ce at 2.84–3.05 Å

B) Pnma, 118.3 Å³ per formula unit, relative energy 0.0 kJ/mol
   Ce: 7 S at 2.84–3.00 Å
   Ce: 8 S at 2.83–3.10 Å
   S: 5 Ce at 2.83–2.98 Å
   S: 5 Ce at 2.86–2.95 Å
   S: 5 Ce at 2.84–3.10 Å


# Ce2S3O18 polymorphs (±7 meV/atom)

A) P1, 338.7 Å³ per formula unit, energy above the lowest 0 meV/atom; a = 6.448 Å, b = 8.523 Å, c = 12.757 Å, α = 94.1 °, β = 90.2 °, γ = 104.3 °
   Ce: 7 to 8 O at 2.11–2.98 Å
   S: 4 O at 1.42–1.55 Å
   O: 0 to 1 S at 1.42–1.55 Å, 0 to 2 Ce at 2.11–2.98 Å, 0 to 1 O at 1.20 Å

B) Cc, 349.5 Å³ per formula unit, energy above the lowest 8 meV/atom; a = 17.555 Å, b = 6.890 Å, c = 12.268 Å, β = 109.6 °
   Ce: 7 to 9 O at 1.90–2.84 Å
   S: 4 O at 1.42–1.75 Å
   O: 0 to 1 O at 1.20–1.31 Å, 0 to 1 S at 1.42–1.75 Å, 0 to 2 Ce at 1.90–2.84 Å


# Ce2Si2O7 polymorphs

A) Pca2_1, 139.8 Å³ per formula unit, relative energy 16 meV/atom
   Ce: 8 to 10 O at 2.34–3.09 Å
   Si: 4 O at 1.57–1.66 Å
   O: 1 to 2 Si at 1.57–1.66 Å, 1 to 3 Ce at 2.34–3.09 Å
B) P2_1/c, 152.1 Å³ per formula unit, relative energy 11 meV/atom
   Ce: 8 O at 2.27–2.81 Å
   Si: 4 O at 1.60–1.65 Å
   O: 1 to 2 Si at 1.60–1.65 Å, 0 to 3 Ce at 2.27–2.81 Å
C) P4_1, 140.1 Å³ per formula unit, relative energy 0 meV/atom
   Ce: 8 to 9 O at 2.36–3.31 Å
   Si: 4 O at 1.59–1.67 Å
   O: 1 to 2 Si at 1.59–1.67 Å, 1 to 3 Ce at 2.36–3.31 Å


# Ce2ThO6 polymorphs

1) P-3m1, 121.5 Å³ per formula unit, energy above the lowest 0 meV/atom; a = 3.859 Å, c = 9.420 Å
   Ce (0.333, 0.667, 0.662): 8 O at 2.30–2.36 Å
   Th (0.000, 0.000, 0.000): 8 O at 2.38–2.42 Å
   O (0.000, 0.000, 0.257): 3 Ce at 2.36 Å, 1 Th at 2.42 Å
   O (0.333, 0.667, 0.912): 1 Ce at 2.35 Å, 3 Th at 2.38 Å
   O (0.667, 0.333, 0.581): 4 Ce at 2.30–2.36 Å
2) Immm, 121.4 Å³ per formula unit, energy above the lowest 1 meV/atom; a = 3.858 Å, b = 5.449 Å, c = 11.551 Å
   Ce (0.000, 0.500, 0.668): 8 O at 2.33–2.35 Å
   Th (0.500, 0.000, 0.500): 8 O at 2.38 Å
   O (0.500, 0.245, 0.000): 2 Ce at 2.35 Å, 2 Th at 2.38 Å
   O (0.500, 0.253, 0.669): 3 Ce at 2.33–2.35 Å, 1 Th at 2.39 Å


# Ce2UO6 polymorphs

a) P-3m1, 118.2 Å³ per formula unit, energy above the lowest 2 meV/atom; a = 3.822 Å, c = 9.343 Å
   Ce (0.333, 0.667, 0.666): 8 O at 2.33–2.37 Å
   U (0.000, 0.000, 0.000): 8 O at 2.31–2.33 Å
   O (0.000, 0.000, 0.247): 1 U at 2.31 Å, 3 Ce at 2.35 Å
   O (0.333, 0.667, 0.920): 3 U at 2.33 Å, 1 Ce at 2.37 Å
   O (0.667, 0.333, 0.584): 4 Ce at 2.33 Å
b) Immm, 118.1 Å³ per formula unit, energy above the lowest 0 meV/atom; a = 3.820 Å, b = 5.401 Å, c = 11.451 Å
   Ce (0.000, 0.000, 0.667): 8 O at 2.34 Å
   U (0.500, 0.500, 0.500): 8 O at 2.32 Å
   O (0.500, 0.252, 0.665): 1 U at 2.32 Å, 3 Ce at 2.34 Å
   O (0.500, 0.753, 0.000): 2 U at 2.33 Å, 2 Ce at 2.35 Å


# Ce2Zn17 polymorphs (±3 kcal/mol)

a) P6_3/mmc, 310.9 Å³ per formula unit, energy above the lowest 0.4 kcal/mol; a = 9.022 Å, c = 8.820 Å
   Ce (0.333, 0.667, 0.750): 20 Zn at 3.11–3.41 Å
   Ce (0.000, 0.000, 0.250): 18 Zn at 3.18–3.48 Å, 2 Ce at 4.41 Å
   Zn (0.330, 0.958, 0.250): 10 Zn at 2.60–2.95 Å, 2 Ce at 3.18–3.22 Å
   Zn (0.500, 0.000, 0.000): 10 Zn at 2.60–2.76 Å, 2 Ce at 3.41 Å
   Zn (0.333, 0.667, 0.103): 13 Zn at 2.59–2.95 Å, 1 Ce at 3.11 Å
   Zn (0.163, 0.325, 0.981): 9 Zn at 2.56–2.88 Å, 3 Ce at 3.25–3.48 Å

b) R-3m, 310.6 Å³ per formula unit, energy above the lowest 0.0 kcal/mol; a = 9.021 Å, c = 13.222 Å
   Ce (0.333, 0.667, 0.003): 19 Zn at 3.14–3.46 Å, 1 Ce at 4.33 Å
   Zn (0.333, 0.667, 0.765): 13 Zn at 2.61–2.95 Å, 1 Ce at 3.14 Å
   Zn (0.500, 0.000, 0.500): 10 Zn at 2.59–2.75 Å, 2 Ce at 3.44 Å
   Zn (0.707, 0.000, 0.000): 10 Zn at 2.59–2.95 Å, 2 Ce at 3.20 Å
   Zn (0.497, 0.503, 0.153): 9 Zn at 2.57–2.87 Å, 3 Ce at 3.24–3.46 Å